## Relaxed crystal structures (calculated, machine-learned potential, ±0.05 eV/atom)

### Cr4B
Space group F222 (No. 22), 40 atoms in the conventional cell
Cell: a = 4.185 Å, b = 7.404 Å, c = 14.304 Å
Cr ×8 at 0.5000 0.0000 0.9150
Cr ×8 at 0.7500 0.7500 0.8355
Cr ×8 at 0.0000 0.1690 0.0000
Cr ×8 at 0.2500 0.0911 0.2500
B ×8 at 0.0000 0.0000 0.1251
Volume 55.4 Å³ per formula unit, formation energy 0.131 eV/atom

---

### AsN3S4
Space group P2_12_12_1 (No. 19), 32 atoms in the conventional cell
Cell: a = 6.284 Å, b = 8.155 Å, c = 15.215 Å
As ×4 at 0.0134 0.7312 0.0596
S ×4 at 0.1763 0.8712 0.5774
S ×4 at 0.9987 0.4190 0.2548
S ×4 at 0.1508 0.3688 0.9232
S ×4 at 0.2334 0.1282 0.9471
N ×4 at 0.9968 0.3274 0.3440
N ×4 at 0.0027 0.7910 0.8288
N ×4 at 0.5018 0.7906 0.2287
Volume 194.9 Å³ per formula unit, formation energy 0.309 eV/atom

---

### EuHg2Tl
Space group Fm-3m (No. 225), 16 atoms in the conventional cell
Cell: a = 7.415 Å
Eu ×4 at 0.5000 0.0000 0.0000
Tl ×4 at 0.5000 0.0000 0.5000
Hg ×8 at 0.2500 0.2500 0.2500
Volume 101.9 Å³ per formula unit, formation energy -0.467 eV/atom
Same arrangement of atoms: LaEuAg2, LaYbAu2, Mg2YTm, YbErHg2

---

### CaCu9Cd2
Space group P4/mbm (No. 127), 24 atoms in the conventional cell
Cell: a = 8.364 Å, c = 5.009 Å
Ca ×2 at 0.5000 0.5000 0.0000
Cd ×4 at 0.1215 0.6215 0.0000
Cu ×8 at 0.5640 0.7065 0.5000
Cu ×2 at 0.0000 0.5000 0.5000
Cu ×8 at 0.3222 0.8222 0.7541
Volume 175.2 Å³ per formula unit, formation energy -0.081 eV/atom
Same arrangement of atoms: GdCu9In2, YNi9In2, SmCu9In2, ErNi9In2

---

### Al2O3
Space group P1 (No. 1), 100 atoms in the conventional cell
Cell: a = 10.021 Å, b = 10.172 Å, c = 10.687 Å, α = 89.18 °, β = 80.46 °, γ = 84.18 °
Al: neighbours 3 to 6 O at 1.66–2.29 Å
O: neighbours 2 to 4 Al at 1.66–2.29 Å, 0 to 1 O at 1.48 Å
Volume 53.4 Å³ per formula unit, formation energy -3.182 eV/atom

---

### Li3MnV3O8
Space group R-3 (No. 148), 45 atoms in the conventional cell
Cell: a = 5.810 Å, c = 14.390 Å
Li ×9 at 0.5000 0.5000 0.5000
Mn ×3 at 0.3333 0.6667 0.6667
V ×9 at 0.8333 0.1667 0.6667
O ×6 at 0.6667 0.3333 0.5909
O ×18 at 0.1690 0.8193 0.5938
Volume 140.2 Å³ per formula unit, formation energy -2.407 eV/atom
Same arrangement of atoms: Li3Ni3MnO8, Li3Ni3FeO8

---

## Relaxed crystal structure (±0.03 eV/atom)

SrTaF7
Space group P2_1/m (No. 11), 18 atoms in the conventional cell
Cell: a = 4.845 Å, b = 7.172 Å, c = 6.684 Å, β = 94.23 °
Sr ×2 at 0.9696 0.7500 0.6833; neighbours 10 F at 2.46–2.88 Å
Ta ×2 at 0.5354 0.7500 0.2183; neighbours 7 F at 1.91–2.00 Å
F ×2 at 0.3510 0.7500 0.9483; neighbours 1 Ta at 1.95 Å, 1 Sr at 2.46 Å
F ×4 at 0.6768 0.4740 0.7850; neighbours 1 Ta at 1.91 Å, 1 Sr at 2.56 Å
F ×2 at 0.8330 0.7500 0.0454; neighbours 1 Ta at 1.91 Å, 1 Sr at 2.56 Å
F ×4 at 0.8076 0.9243 0.3587; neighbours 1 Ta at 2.00 Å, 2 Sr at 2.58–2.60 Å
F ×2 at 0.5845 0.2500 0.5054; neighbours 1 Ta at 1.98 Å, 2 Sr at 2.58–2.88 Å
Volume 115.8 Å³ per formula unit, formation energy -3.737 eV/atom